## Relaxed crystal structures (computed, ±1.2 kcal/mol per atom)

K2TlGaI6
Space group Fm-3m (No. 225), 40 atoms in the conventional cell
Cell: a = 11.895 Å
K ×8 at 0.7500 0.7500 0.2500; neighbours 12 I at 4.21 Å
Tl ×4 at 0.0000 0.0000 0.0000; neighbours 6 I at 3.19 Å
Ga ×4 at 0.0000 0.5000 0.0000; neighbours 6 I at 2.76 Å
I ×24 at 0.7317 0.5000 0.5000; neighbours 1 Ga at 2.76 Å, 1 Tl at 3.19 Å, 4 K at 4.21 Å
Volume 420.8 Å³ per formula unit, formation energy -206 kcal/mol
Same arrangement of atoms: Rb2YAuCl6, Rb2NaAlF6, Ba2LuMoO6, Rb2AgBiCl6

ZrReSi2
Space group Pbam (No. 55), 48 atoms in the conventional cell
Cell: a = 9.190 Å, b = 10.050 Å, c = 8.057 Å
Zr ×8 at 0.8259 0.5492 0.2480; neighbours 8 Si at 2.73–2.90 Å, 4 Re at 3.03–3.07 Å, 5 Zr at 3.35–4.06 Å
Zr ×4 at 0.8303 0.8213 0.0000; neighbours 7 Si at 2.78–2.87 Å, 6 Re at 3.10–3.18 Å, 4 Zr at 3.36–3.39 Å
Re ×8 at 0.5833 0.7589 0.2501; neighbours 6 Si at 2.41–2.62 Å, 1 Re at 2.71 Å, 5 Zr at 3.03–3.18 Å
Re ×4 at 0.0000 0.0000 0.2462; neighbours 6 Si at 2.53 Å, 2 Re at 2.71 Å, 4 Zr at 3.04–3.10 Å
Si ×8 at 0.8319 0.8193 0.3545; neighbours 1 Si at 2.34 Å, 3 Re at 2.51–2.58 Å, 3 Zr at 2.85 Å
Si ×4 at 0.5359 0.8851 0.0000; neighbours 1 Si at 2.40 Å, 2 Re at 2.42 Å, 6 Zr at 2.78–2.89 Å
Si ×4 at 0.5388 0.8852 0.5000; neighbours 2 Re at 2.41 Å, 1 Si at 2.42 Å, 4 Zr at 2.90 Å
Si ×4 at 0.6312 0.6019 0.0000; neighbours 4 Re at 2.54–2.60 Å, 5 Zr at 2.73–2.87 Å
Si ×4 at 0.6245 0.5963 0.5000; neighbours 4 Re at 2.53–2.62 Å, 2 Zr at 2.79 Å
Volume 62.0 Å³ per formula unit, formation energy -60 kcal/mol

Ba3AlP3
Space group Cmce (No. 64), 56 atoms in the conventional cell
Cell: a = 19.293 Å, b = 6.710 Å, c = 12.922 Å
Ba ×8 at 0.0000 0.8354 0.1549; neighbours 6 P at 3.20–3.69 Å, 2 Al at 3.40 Å, 9 Ba at 4.14–5.01 Å
Ba ×16 at 0.8240 0.6843 0.3697; neighbours 1 Al at 3.25 Å, 6 P at 3.26–3.51 Å, 10 Ba at 4.14–5.01 Å
Al ×8 at 0.9178 0.0000 0.5000; neighbours 4 P at 2.41 Å, 4 Ba at 3.25–3.40 Å
P ×8 at 0.5000 0.2983 0.4066; neighbours 2 Al at 2.41 Å, 6 Ba at 3.21–3.69 Å
P ×16 at 0.6555 0.6872 0.3830; neighbours 1 Al at 2.42 Å, 6 Ba at 3.20–3.40 Å
Volume 209.1 Å³ per formula unit, formation energy -197 kcal/mol

OsN
Space group Pm-3m (No. 221), 6 atoms in the conventional cell
Cell: a = 4.020 Å
Os ×3 at 0.5000 0.5000 0.0000; neighbours 4 N at 2.01 Å
N ×3 at 0.0000 0.0000 0.5000; neighbours 4 Os at 2.01 Å
Volume 21.7 Å³ per formula unit, formation energy 36 kcal/mol
Same arrangement of atoms: NbO, IrN, CuO